# Relaxed crystal structure (calculated, machine-learned potential, ±1.2 kcal/mol per atom)

### Mg4CN4
Space group Pnma (No. 62), 36 atoms in the conventional cell
Cell: a = 10.130 Å, b = 3.166 Å, c = 12.419 Å
Mg ×4 at 0.1368 0.2500 0.6592; neighbours 4 N at 2.06–2.22 Å
Mg ×4 at 0.8944 0.2500 0.5500; neighbours 6 N at 2.18–2.53 Å
Mg ×4 at 0.3543 0.2500 0.3618; neighbours 5 N at 2.10–2.29 Å
Mg ×4 at 0.1158 0.2500 0.2620; neighbours 5 N at 2.08–2.49 Å
C ×4 at 0.3823 0.2500 0.5742; neighbours 2 N at 1.22 Å
N ×4 at 0.7569 0.2500 0.7026; neighbours 6 Mg at 2.09–2.35 Å
N ×4 at 0.9799 0.2500 0.3870; neighbours 6 Mg at 2.06–2.20 Å
N ×4 at 0.2790 0.2500 0.5230; neighbours 1 C at 1.22 Å, 4 Mg at 2.14–2.53 Å
N ×4 at 0.4830 0.2500 0.6303; neighbours 1 C at 1.24 Å, 4 Mg at 2.29–2.49 Å
Volume 99.6 Å³ per formula unit, formation energy -151 kcal/mol